# ARh2Sn (Fm-3m), A = Sc, V, Cr, Mn and Cu (calculated, ±1.2 kcal/mol per atom)

compound  a (Å)  volume per formula unit (Å³)  A–Rh distance (Å)  formation energy (kcal/mol)
ScRh2Sn   6.360  64.3                          2.75               -88
VRh2Sn    6.230  60.5                          2.70               -36
CrRh2Sn   6.214  60.0                          2.69               -32
MnRh2Sn   6.228  60.4                          2.70               -54
CuRh2Sn   6.120  57.3                          2.65               -40